Crystal structures (computed, ±6 kJ/mol per atom)

GdTlTe2
Space group R-3m (No. 166), 12 atoms in the conventional cell
Cell: a = 4.408 Å, c = 24.127 Å
Gd ×3; neighbours 6 Te at 3.09 Å, 6 Gd at 4.41 Å
Tl ×3; neighbours 6 Te at 3.40 Å
Te ×6; neighbours 3 Gd at 3.09 Å, 3 Tl at 3.40 Å
Volume 135.3 Å³ per formula unit, formation energy -452 kJ/mol
Same arrangement of atoms: NdTlTe2

---

GdTh3
Space group Pm-3m (No. 221), 4 atoms in the conventional cell
Cell: a = 5.045 Å
Gd ×1; neighbours 12 Th at 3.57 Å
Th ×3; neighbours 14 Th at 3.57–5.05 Å, 4 Gd at 3.57 Å
Volume 128.4 Å³ per formula unit, formation energy 10 kJ/mol
Same arrangement of atoms: Pu3Ta, Pa3Sb, Ce3Hf, Ho3Bi

---

GdTl3
Space group Pm-3m (No. 221), 4 atoms in the conventional cell
Cell: a = 4.656 Å
Gd ×1; neighbours 12 Tl at 3.29 Å, 6 Gd at 4.66 Å
Tl ×3; neighbours 4 Gd at 3.29 Å, 8 Tl at 3.29 Å
Volume 100.9 Å³ per formula unit, formation energy -164 kJ/mol
Same arrangement of atoms: CeIn3, ScOs3, LuNi3, CeEr3

---

GdZnTl
Space group P6_3mc (No. 186), 6 atoms in the conventional cell
Cell: a = 4.649 Å, c = 7.321 Å
Gd ×2; neighbours 6 Zn at 3.07–3.45 Å, 6 Tl at 3.14–3.37 Å, 8 Gd at 3.66–4.65 Å
Tl ×2; neighbours 4 Zn at 2.74–3.12 Å, 6 Gd at 3.14–3.37 Å
Zn ×2; neighbours 4 Tl at 2.74–3.12 Å, 6 Gd at 3.07–3.45 Å
Volume 68.5 Å³ per formula unit, formation energy -146 kJ/mol
Same arrangement of atoms: PrAuSn, PrAuPb, YbAlGa, EuHgSn

---

GdU3
Space group I4/mmm (No. 139), 8 atoms in the conventional cell
Cell: a = 4.582 Å, c = 9.229 Å
Gd ×2; neighbours 14 U at 3.24–4.61 Å, 4 Gd at 4.58 Å
U ×4; neighbours 14 U at 3.24–4.61 Å, 4 Gd at 3.25 Å
U ×2; neighbours 6 Gd at 3.24–4.61 Å, 12 U at 3.25–4.58 Å
Volume 96.9 Å³ per formula unit, formation energy 151 kJ/mol
Same arrangement of atoms: YNp3

---

GdY3
Space group I4/mmm (No. 139), 8 atoms in the conventional cell
Cell: a = 5.064 Å, c = 10.116 Å
Gd ×2; neighbours 12 Y at 3.58 Å
Y ×4; neighbours 8 Y at 3.58 Å, 4 Gd at 3.58 Å
Y ×2; neighbours 8 Y at 3.58 Å, 4 Gd at 3.58 Å
Volume 129.7 Å³ per formula unit, formation energy 22 kJ/mol
Same arrangement of atoms: RhCu3, LiYb3, Ba3Sm, SrEu3

---

Gd3Zn
Space group Pm-3m (No. 221), 4 atoms in the conventional cell
Cell: a = 4.760 Å
Gd ×3; neighbours 14 Gd at 3.37–4.76 Å, 4 Zn at 3.37 Å
Zn ×1; neighbours 12 Gd at 3.37 Å
Volume 107.9 Å³ per formula unit, formation energy -19 kJ/mol
Same arrangement of atoms: Lu3Al, Ce3Ga, Ac3Sn, La3Al

---

Gd2Zn17
Space group R-3m (No. 166), 57 atoms in the conventional cell
Cell: a = 8.943 Å, c = 13.103 Å
Gd ×6; neighbours 19 Zn at 3.09–3.43 Å, 1 Gd at 4.31 Å
Zn ×18; neighbours 9 Zn at 2.54–2.85 Å, 3 Gd at 3.20–3.43 Å
Zn ×18; neighbours 10 Zn at 2.57–2.96 Å, 2 Gd at 3.16 Å
Zn ×9; neighbours 10 Zn at 2.57–2.73 Å, 2 Gd at 3.40 Å
Zn ×6; neighbours 13 Zn at 2.61–2.96 Å, 1 Gd at 3.09 Å
Volume 302.5 Å³ per formula unit, formation energy -469 kJ/mol
Same arrangement of atoms: Th2Zn17, La2Zn17, Nd2Zn17, Pr2Zn17